## Polymorphs of CsNbO3 (computed, ±7 meV/atom)

1) P2_1/c, 92.0 Å³ per formula unit, energy above the lowest 0 meV/atom; a = 5.109 Å, b = 15.835 Å, c = 9.114 Å, β = 93.2 °
   Cs: 8 O at 2.89–3.98 Å
   Nb: 6 O at 1.78–2.42 Å
   O: 1 to 4 Nb at 1.78–2.42 Å, 1 to 4 Cs at 2.89–3.98 Å
2) P4mm, 87.9 Å³ per formula unit, energy above the lowest 60 meV/atom; a = 3.823 Å, c = 6.016 Å
   Cs: 8 O at 3.01–3.08 Å
   Nb: 5 O at 1.77–1.98 Å
   O: 1 to 2 Nb at 1.77–1.98 Å, 2 to 4 Cs at 3.01–3.08 Å

* * *

## Polymorphs of CsNdMo2O8

1) C2/c, 168.7 Å³ per formula unit, relative energy 9 meV/atom; a = 10.757 Å, b = 10.640 Å, c = 7.768 Å, β = 130.6 °
   Cs (0.500, 0.693, 0.750): 14 O at 2.91–3.96 Å
   Nd (0.500, 0.269, 0.750): 8 O at 2.35–2.65 Å
   Mo (0.309, 0.001, 0.767): 6 O at 1.74–2.44 Å
   O (0.316, 0.929, 0.573): 2 Mo at 1.74–2.44 Å, 2 Cs at 2.91–2.93 Å
   O (0.765, 0.157, 0.864): 1 Mo at 1.83 Å, 2 Nd at 2.48–2.65 Å, 2 Cs at 3.20–3.96 Å
   O (0.526, 0.105, 0.974): 2 Mo at 1.96–2.09 Å, 1 Nd at 2.35 Å, 1 Cs at 3.17 Å
   O (0.135, 0.929, 0.701): 1 Mo at 1.77 Å, 1 Nd at 2.42 Å, 2 Cs at 3.08–3.30 Å
2) Pccm, 196.0 Å³ per formula unit, relative energy 0 meV/atom; a = 5.104 Å, b = 9.429 Å, c = 8.148 Å
   Cs (0.500, 0.000, 0.250): 12 O at 3.08–4.00 Å
   Nd (0.500, 0.500, 0.250): 8 O at 2.37–2.50 Å
   Mo (0.978, 0.700, 0.500): 4 O at 1.72–1.85 Å
   O (0.875, 0.864, 0.000): 1 Mo at 1.72 Å, 4 Cs at 3.08–4.00 Å
   O (0.766, 0.695, 0.673): 1 Mo at 1.78 Å, 1 Nd at 2.37 Å, 1 Cs at 3.24 Å
   O (0.757, 0.566, 0.000): 1 Mo at 1.85 Å, 2 Nd at 2.50 Å

* * *

## Polymorphs of CsNdP4O12 (±12 kJ/mol)

A) P2_1/c, 251.3 Å³ per formula unit, energy above the lowest 0.0 kJ/mol
   Cs: 14 O at 3.06–3.94 Å
   Nd: 8 O at 2.37–2.49 Å
   P: 4 O at 1.48–1.61 Å
   O: 1 to 2 P at 1.48–1.61 Å, 0 to 1 Nd at 2.37–2.49 Å, 0 to 2 Cs at 3.06–3.94 Å

B) Cc, 290.6 Å³ per formula unit, energy above the lowest 13.8 kJ/mol
   Cs: 12 O at 3.09–3.65 Å
   Nd: 8 O at 2.40–2.50 Å
   P: 4 O at 1.47–1.62 Å
   O: 1 to 2 P at 1.47–1.62 Å, 0 to 2 Cs at 3.09–3.65 Å, 0 to 1 Nd at 2.40–2.50 Å

C) P2_1, 281.4 Å³ per formula unit, energy above the lowest 21.0 kJ/mol
   Cs: 11 O at 3.01–3.90 Å
   Nd: 8 O at 2.36–2.53 Å
   P: 4 O at 1.47–1.61 Å
   O: 1 to 2 P at 1.47–1.61 Å, 0 to 1 Nd at 2.36–2.53 Å, 0 to 2 Cs at 3.01–3.90 Å

* * *

## Polymorphs of CsNdS2 (±0.6 kcal/mol)

1) R-3m, 120.9 Å³ per formula unit, relative energy 0.1 kcal/mol; a = 4.185 Å, c = 23.922 Å
   Cs (0.000, 0.000, 0.000): 6 S at 3.47 Å
   Nd (0.333, 0.667, 0.167): 6 S at 2.84 Å
   S (0.667, 0.333, 0.104): 3 Nd at 2.84 Å, 3 Cs at 3.47 Å

2) P6_3/mmc, 120.4 Å³ per formula unit, relative energy 0.0 kcal/mol; a = 4.177 Å, c = 15.939 Å
   Cs (0.333, 0.667, 0.250): 6 S at 3.47 Å
   Nd (0.000, 0.000, 0.500): 6 S at 2.84 Å
   S (0.333, 0.667, 0.906): 3 Nd at 2.84 Å, 3 Cs at 3.47 Å

* * *

## Polymorphs of CsNiN (±1.9 kJ/mol)

1) P-6m2, 89.3 Å³ per formula unit, relative energy 24.1 kJ/mol; a = 5.461 Å, c = 3.456 Å
   Cs (0.000, 0.000, 0.000): 3 N at 3.15 Å
   Ni (0.667, 0.333, 0.500): 2 N at 1.73 Å
   N (0.667, 0.333, 0.000): 2 Ni at 1.73 Å, 3 Cs at 3.15 Å

2) Pnma, 63.4 Å³ per formula unit, relative energy 0.0 kJ/mol; a = 11.375 Å, b = 3.515 Å, c = 6.341 Å
   Cs (0.157, 0.750, 0.066): 4 N at 3.11–3.34 Å
   Ni (0.053, 0.750, 0.574): 3 N at 1.83–2.00 Å, 2 Ni at 2.33 Å
   N (0.428, 0.750, 0.146): 3 Ni at 1.83–2.00 Å, 4 Cs at 3.11–3.34 Å

* * *

## Polymorphs of CsPO4 (±4 kJ/mol)

a) C2, 109.9 Å³ per formula unit, relative energy 82.2 kJ/mol; a = 14.042 Å, b = 5.592 Å, c = 5.802 Å, β = 105.2 °
   Cs (0.639, 0.656, 0.403): 11 O at 3.04–3.57 Å
   P (0.615, 0.131, 0.931): 4 O at 1.47–1.65 Å
   O (0.519, 0.311, 0.892): 1 O at 1.49 Å, 1 P at 1.65 Å, 2 Cs at 3.10–3.57 Å
   O (0.652, 0.194, 0.714): 1 P at 1.52 Å, 3 Cs at 3.13–3.49 Å
   O (0.577, 0.879, 0.852): 1 P at 1.53 Å, 3 Cs at 3.21–3.33 Å
   O (0.679, 0.158, 0.176): 1 P at 1.47 Å, 3 Cs at 3.04–3.21 Å

b) P2_1/m, 100.0 Å³ per formula unit, relative energy 0.0 kJ/mol; a = 5.725 Å, b = 5.598 Å, c = 6.267 Å, β = 95.0 °
   Cs (0.497, 0.750, 0.234): 13 O at 2.99–3.76 Å
   P (0.994, 0.250, 0.267): 4 O at 1.47–1.65 Å
   O (0.165, 0.250, 0.105): 1 P at 1.47 Å, 3 Cs at 2.99–3.44 Å
   O (0.737, 0.250, 0.228): 1 P at 1.47 Å, 4 Cs at 3.08–3.74 Å
   O (0.082, 0.020, 0.418): 1 O at 1.47 Å, 1 P at 1.65 Å, 3 Cs at 3.13–3.76 Å